Relaxed crystal structures (calculated, ±3 kJ/mol per atom)

### Mg2Ti3WS8
Space group R3m (No. 160), 42 atoms in the conventional cell
Cell: a = 7.296 Å, c = 17.206 Å
Mg ×3 at 0.3333 0.6667 0.5561
Mg ×3 at 0.3333 0.6667 0.7976
Ti ×9 at 0.4956 0.9913 0.0081
W ×3 at 0.3333 0.6667 0.1412
S ×3 at 0.3333 0.6667 0.4140
S ×9 at 0.1675 0.3351 0.0756
S ×9 at 0.4774 0.5226 0.2478
S ×3 at 0.3333 0.6667 0.9298
Volume 264.3 Å³ per formula unit, formation energy −1817 kJ/mol

### Mg2YTi3S8
Space group R-3m (No. 166), 42 atoms in the conventional cell
Cell: a = 7.349 Å, c = 18.665 Å
Y ×3 at 0.6667 0.3333 0.8333
Mg ×6 at 0.0000 0.0000 0.8720
Ti ×9 at 0.8333 0.6667 0.6667
S ×6 at 0.0000 0.0000 0.7408
S ×18 at 0.5061 0.0121 0.7405
Volume 291.0 Å³ per formula unit, formation energy −2280 kJ/mol

### Mg2Y3TiS8
Space group R-3m (No. 166), 42 atoms in the conventional cell
Cell: a = 7.753 Å, c = 18.635 Å
Y ×9 at 0.1667 0.8333 0.3333
Mg ×6 at 0.3333 0.6667 0.5420
Ti ×3 at 0.0000 0.0000 0.5000
S ×18 at 0.1557 0.8443 0.5787
S ×6 at 0.0000 0.0000 0.2543
Volume 323.3 Å³ per formula unit, formation energy −2741 kJ/mol

### MgTm2S4
Space group Fd-3m (No. 227), 56 atoms in the conventional cell, origin choice 2
Cell: a = 10.984 Å
Tm ×16 at 0.2500 0.5000 0.7500
Mg ×8 at 0.8750 0.3750 0.8750
S ×32 at 0.2551 0.2551 0.7551
Volume 165.7 Å³ per formula unit, formation energy −1478 kJ/mol

### MgTmS3
Space group C2/m (No. 12), 20 atoms in the conventional cell
Cell: a = 7.621 Å, b = 11.332 Å, c = 6.621 Å, β = 120.36 °
Tm ×4 at 0.2195 0.0000 0.2474
Mg ×4 at 0.5000 0.1615 0.0000
S ×8 at 0.4274 0.3494 0.1556
S ×4 at 0.4162 0.0000 0.7071
Volume 123.3 Å³ per formula unit, formation energy −701 kJ/mol

### MgTm2S4
Space group I-42d (No. 122), 28 atoms in the conventional cell
Cell: a = 8.934 Å, c = 8.004 Å
Tm ×8 at 0.7500 0.2811 0.8750
Mg ×4 at 0.5000 0.0000 0.7500
S ×16 at 0.2424 0.5505 0.6027
Volume 159.7 Å³ per formula unit, formation energy −1450 kJ/mol